# Li3V2O4F4 polymorphs (calculated, machine-learned potential, ±2 kcal/mol)

a) P1, 142.9 Å³ per formula unit, energy above the lowest 0.0 kcal/mol; a = 3.498 Å, b = 6.277 Å, c = 7.300 Å, α = 65.6 °, β = 83.8 °, γ = 78.3 °
   Li: 2 to 4 F at 1.83–1.96 Å, 0 to 2 O at 2.07–2.12 Å
   V: 4 O at 1.64–2.27 Å, 2 F at 1.94–1.97 Å
   O: 1 to 3 V at 1.64–2.27 Å, 0 to 2 Li at 2.07–2.12 Å
   F: 2 Li at 1.83–1.96 Å, 1 V at 1.94–1.97 Å

b) P1, 133.9 Å³ per formula unit, energy above the lowest 3.6 kcal/mol; a = 4.936 Å, b = 7.419 Å, c = 7.492 Å, α = 102.2 °, β = 90.2 °, γ = 92.6 °
   Li: 1 to 4 F at 1.79–2.22 Å, 0 to 5 O at 1.93–2.34 Å
   V: 4 O at 1.62–2.36 Å, 2 F at 1.91–2.00 Å
   O: 2 V at 1.62–2.36 Å, 1 to 2 Li at 1.93–2.34 Å
   F: 2 to 3 Li at 1.79–2.22 Å, 1 V at 1.91–2.00 Å